# Crystal structures (computed, machine-learned potential, ±0.03 eV/atom)

NdTe2BrO5
Space group I4/mmm (No. 139), 36 atoms in the conventional cell
Cell: a = 5.356 Å, c = 18.458 Å
Nd ×4 at 0.5000 0.0000 0.7500
Te ×4 at 0.0000 0.0000 0.8734
Te ×4 at 0.5000 0.5000 0.8949
Br ×4 at 0.5000 0.0000 0.5000
O ×16 at 0.2670 0.7330 0.8432
O ×4 at 0.0000 0.0000 0.7696
Volume 132.4 Å³ per formula unit, formation energy -1.899 eV/atom

NdTeBrO3
Space group P2_1 (No. 4), 24 atoms in the conventional cell
Cell: a = 4.010 Å, b = 3.962 Å, c = 26.041 Å, β = 91.48 °
Nd ×2 at 0.1402 0.9837 0.7155
Nd ×2 at 0.7425 0.5072 0.9547
Te ×2 at 0.6948 0.4990 0.7978
Te ×2 at 0.4303 0.9086 0.3821
Br ×2 at 0.7767 0.5687 0.4513
Br ×2 at 0.7682 0.5065 0.1047
O ×2 at 0.7369 0.5154 0.7250
O ×2 at 0.2225 0.4990 0.7807
O ×2 at 0.8171 0.9881 0.3454
O ×2 at 0.3471 0.5083 0.3454
O ×2 at 0.3075 0.5078 0.2194
O ×2 at 0.7501 0.0071 0.0001
Volume 103.4 Å³ per formula unit, formation energy -2.171 eV/atom

Rb2NdBr5
Space group Pnma (No. 62), 32 atoms in the conventional cell
Cell: a = 13.471 Å, b = 9.269 Å, c = 8.476 Å
Rb ×8 at 0.1706 0.5074 0.9341
Nd ×4 at 0.4942 0.2500 0.9250
Br ×4 at 0.3166 0.2500 0.1162
Br ×8 at 0.4292 0.5453 0.8295
Br ×4 at 0.4914 0.2500 0.5797
Br ×4 at 0.2036 0.2500 0.6533
Volume 264.6 Å³ per formula unit, formation energy -2.155 eV/atom

RbNd2Br5
Space group P2_1/c (No. 14), 32 atoms in the conventional cell
Cell: a = 9.393 Å, b = 8.301 Å, c = 13.262 Å, β = 90.16 °
Rb ×4 at 0.5090 0.9475 0.8319
Nd ×4 at 0.0006 0.9728 0.8223
Nd ×4 at 0.2496 0.9275 0.5068
Br ×4 at 0.5403 0.8243 0.5838
Br ×4 at 0.2150 0.1664 0.6844
Br ×4 at 0.2290 0.6920 0.7817
Br ×4 at 0.2171 0.5451 0.5023
Br ×4 at 0.0413 0.3367 0.9012
Volume 258.5 Å³ per formula unit, formation energy -2.043 eV/atom

NdSBr
Space group P2_1/c (No. 14), 12 atoms in the conventional cell
Cell: a = 6.918 Å, b = 7.013 Å, c = 6.851 Å, β = 99.66 °
Nd ×4 at 0.8172 0.9637 0.2092
S ×4 at 0.9454 0.2404 0.4917
Br ×4 at 0.4140 0.3868 0.7153
Volume 81.9 Å³ per formula unit, formation energy -2.316 eV/atom

Nd3Si2S8Br
Space group C2/c (No. 15), 56 atoms in the conventional cell
Cell: a = 15.478 Å, b = 7.646 Å, c = 10.803 Å, β = 97.23 °
Nd ×8 at 0.1950 0.1206 0.1838
Nd ×4 at 0.5000 0.8896 0.7500
Si ×8 at 0.1598 0.5337 0.0294
S ×8 at 0.1458 0.7497 0.1451
S ×8 at 0.4352 0.1584 0.9519
S ×8 at 0.2150 0.0727 0.9152
S ×8 at 0.3517 0.0950 0.6618
Br ×4 at 0.5000 0.4925 0.7500
Volume 317.1 Å³ per formula unit, formation energy -1.755 eV/atom


# Crystal structures (±0.7 kcal/mol per atom)

NiBr2
Space group R-3m (No. 166), 9 atoms in the conventional cell
Cell: a = 3.638 Å, c = 18.304 Å
Ni ×3 at 0.0000 0.0000 0.0000; neighbours 6 Br at 2.54 Å
Br ×6 at 0.0000 0.0000 0.2558; neighbours 3 Ni at 2.54 Å
Volume 69.9 Å³ per formula unit, formation energy -49 kcal/mol

Ni5Se4Br2O12
Space group P-1 (No. 2), 23 atoms in the conventional cell
Cell: a = 6.409 Å, b = 7.584 Å, c = 7.619 Å, α = 68.02 °, β = 73.87 °, γ = 81.46 °
Ni ×1 at 0.5000 0.0000 0.0000; neighbours 4 O at 2.00–2.04 Å, 2 Br at 2.65 Å
Ni ×2 at 0.3679 0.3084 0.5849; neighbours 5 O at 2.00–2.06 Å, 1 Br at 2.96 Å
Ni ×2 at 0.8233 0.8736 0.6487; neighbours 5 O at 2.01–2.11 Å, 1 Br at 2.66 Å
Se ×2 at 0.8395 0.3064 0.6889; neighbours 3 O at 1.70 Å
Se ×2 at 0.2938 0.8332 0.7708; neighbours 3 O at 1.68–1.70 Å
Br ×2 at 0.7018 0.6635 0.0253; neighbours 3 Ni at 2.65–2.96 Å
O ×2 at 0.0780 0.3008 0.5224; neighbours 1 Se at 1.70 Å, 2 Ni at 2.06–2.11 Å
O ×2 at 0.8590 0.0942 0.3934; neighbours 1 Se at 1.68 Å, 2 Ni at 2.01 Å
O ×2 at 0.3390 0.0394 0.7914; neighbours 1 Se at 1.70 Å, 2 Ni at 2.04–2.05 Å
O ×2 at 0.4579 0.2032 0.3684; neighbours 1 Se at 1.70 Å, 2 Ni at 2.00–2.03 Å
O ×2 at 0.6635 0.4044 0.5428; neighbours 1 Se at 1.70 Å, 2 Ni at 2.03 Å
O ×2 at 0.7673 0.0769 0.7835; neighbours 1 Se at 1.70 Å, 2 Ni at 2.00–2.09 Å
Volume 329.5 Å³ per formula unit, formation energy -561 kcal/mol

RbNiBr3
Space group P6_3/mmc (No. 194), 10 atoms in the conventional cell
Cell: a = 7.252 Å, c = 6.154 Å
Rb ×2 at 0.6667 0.3333 0.2500; neighbours 12 Br at 3.63–3.76 Å
Ni ×2 at 0.0000 0.0000 0.5000; neighbours 6 Br at 2.54 Å
Br ×6 at 0.6777 0.8389 0.2500; neighbours 2 Ni at 2.54 Å, 4 Rb at 3.63–3.76 Å
Volume 140.1 Å³ per formula unit, formation energy -144 kcal/mol

NiTb6Br10
Space group P-1 (No. 2), 17 atoms in the conventional cell
Cell: a = 7.182 Å, b = 8.993 Å, c = 8.993 Å, α = 108.60 °, β = 106.18 °, γ = 97.19 °
Tb ×2 at 0.8778 0.2503 0.9579; neighbours 5 Br at 2.89–2.98 Å
Tb ×2 at 0.0240 0.9041 0.6976; neighbours 5 Br at 2.81–3.00 Å
Tb ×2 at 0.6311 0.8198 0.8607; neighbours 5 Br at 2.80–3.01 Å
Ni ×1 at 0.0000 0.0000 0.0000
Br ×2 at 0.4483 0.0893 0.8163; neighbours 4 Tb at 2.96–3.00 Å
Br ×2 at 0.6285 0.7220 0.5311; neighbours 2 Tb at 2.80 Å
Br ×2 at 0.7322 0.5352 0.9136; neighbours 3 Tb at 2.89–2.98 Å
Br ×2 at 0.2023 0.6382 0.7303; neighbours 3 Tb at 2.91–3.01 Å
Br ×2 at 0.9101 0.1804 0.6289; neighbours 3 Tb at 2.90–2.98 Å
Volume 513.9 Å³ per formula unit, formation energy -689 kcal/mol